# Relaxed crystal structure (calculated, ±3 kJ/mol per atom)

MgCo2Cu2O8
Space group P2_1/c (No. 14), 52 atoms in the conventional cell
Cell: a = 6.341 Å, b = 8.172 Å, c = 11.538 Å, β = 91.35 °
Mg ×4 at 0.1146 0.1562 0.0454; neighbours 6 O at 2.00–2.12 Å
Co ×4 at 0.0991 0.4693 0.8437; neighbours 4 O at 1.65–1.73 Å
Co ×4 at 0.6062 0.0893 0.1314; neighbours 4 O at 1.74–1.87 Å
Cu ×4 at 0.7444 0.2040 0.8851; neighbours 5 O at 1.84–2.28 Å
Cu ×4 at 0.3850 0.0617 0.6299; neighbours 4 O at 1.83–1.90 Å
O ×4 at 0.0209 0.2188 0.3970; neighbours 1 Co at 1.73 Å, 1 Cu at 1.87 Å, 1 Mg at 2.07 Å
O ×4 at 0.6683 0.0250 0.5881; neighbours 1 Co at 1.72 Å, 1 Cu at 1.90 Å
O ×4 at 0.1868 0.5784 0.4810; neighbours 1 Co at 1.87 Å, 1 Cu at 1.90 Å, 2 Mg at 2.03–2.11 Å
O ×4 at 0.0942 0.1113 0.6263; neighbours 1 Co at 1.73 Å, 1 Cu at 1.89 Å, 1 Mg at 2.12 Å
O ×4 at 0.5172 0.8878 0.1407; neighbours 1 Co at 1.74 Å, 1 Cu at 1.84 Å
O ×4 at 0.3307 0.8717 0.7151; neighbours 1 Co at 1.83 Å, 2 Cu at 1.85–1.87 Å
O ×4 at 0.8623 0.5275 0.2974; neighbours 1 Co at 1.65 Å, 1 Mg at 2.10 Å, 1 Cu at 2.28 Å
O ×4 at 0.4117 0.2719 0.5763; neighbours 1 Co at 1.78 Å, 1 Cu at 1.83 Å, 1 Mg at 2.00 Å
Volume 149.4 Å³ per formula unit, formation energy -1164 kJ/mol

# Relaxed crystal structures

MgCoCuO2
Space group P3m1 (No. 156), 5 atoms in the conventional cell
Cell: a = 3.148 Å, c = 7.723 Å
Mg ×1; neighbours 3 O at 1.94 Å
Co ×1; neighbours 4 O at 1.93–1.98 Å
Cu ×1; neighbours 1 O at 1.94 Å
O ×1; neighbours 3 Mg at 1.94 Å, 1 Co at 1.98 Å
O ×1; neighbours 3 Co at 1.93 Å, 1 Cu at 1.94 Å
Volume 66.3 Å³ per formula unit, formation energy -604 kJ/mol

Mg6CoCuO8
Space group P4/mmm (No. 123), 16 atoms in the conventional cell
Cell: a = 4.190 Å, c = 8.398 Å
Mg ×1; neighbours 6 O at 2.10 Å
Mg ×1; neighbours 6 O at 2.10 Å
Mg ×4; neighbours 6 O at 2.09–2.11 Å
Co ×1; neighbours 6 O at 2.09 Å
Cu ×1; neighbours 6 O at 2.10 Å
O ×2; neighbours 1 Co at 2.09 Å, 4 Mg at 2.10 Å, 1 Cu at 2.11 Å
O ×2; neighbours 6 Mg at 2.10 Å
O ×2; neighbours 4 Mg at 2.09 Å, 2 Cu at 2.10 Å
O ×2; neighbours 4 Mg at 2.10 Å, 2 Co at 2.10 Å
Volume 147.4 Å³ per formula unit, formation energy -3981 kJ/mol
Same arrangement of atoms: RbMg6WO8, Mg6CdCrO8, Mg6CrHfO8, Mg6YVO8

MgCo4Cu3O12
Space group Im-3 (No. 204), 40 atoms in the conventional cell
Cell: a = 7.024 Å
Mg ×2; neighbours 12 O at 2.45 Å
Co ×8; neighbours 6 O at 1.88 Å
Cu ×6; neighbours 4 O at 1.84 Å
O ×24; neighbours 1 Cu at 1.84 Å, 2 Co at 1.88 Å, 1 Mg at 2.45 Å
Volume 173.3 Å³ per formula unit, formation energy -2153 kJ/mol
Same arrangement of atoms: Cu3DyMn4O12, Ag4Cu3YO12, CaCu3Cr4O12, CaCu3Ru4O12

MgCo4Cu2O8
Space group C2 (No. 5), 30 atoms in the conventional cell
Cell: a = 9.794 Å, b = 5.702 Å, c = 6.054 Å, β = 122.02 °
Mg ×2; neighbours 6 O at 2.01–2.07 Å
Co ×2; neighbours 6 O at 1.88–1.92 Å
Co ×2; neighbours 6 O at 2.06–2.24 Å
Co ×4; neighbours 6 O at 1.88–1.97 Å
Cu ×4; neighbours 3 O at 1.82–2.40 Å
O ×4; neighbours 3 Co at 1.90–2.06 Å, 1 Mg at 2.01 Å
O ×4; neighbours 1 Cu at 1.87 Å, 3 Co at 1.92–2.24 Å, 1 Mg at 2.07 Å
O ×4; neighbours 1 Cu at 1.82 Å, 3 Co at 1.88 Å
O ×4; neighbours 3 Co at 1.93–2.14 Å, 1 Mg at 2.05 Å, 1 Cu at 2.40 Å
Volume 143.3 Å³ per formula unit, formation energy -1915 kJ/mol